## Polymorphs of AuTe2 (computed, machine-learned potential, ±0.5 kcal/mol)

a) P-3m1, 75.6 Å³ per formula unit, energy above the lowest 0.8 kcal/mol; a = 4.141 Å, c = 5.091 Å
   Te (0.667, 0.333, 0.289): 3 Au at 2.81 Å, 3 Te at 3.21 Å
   Au (0.000, 0.000, 0.000): 6 Te at 2.81 Å
b) Pma2, 79.3 Å³ per formula unit, energy above the lowest 0.1 kcal/mol; a = 16.571 Å, b = 8.756 Å, c = 4.370 Å
   Te (0.881, 0.027, 0.457): 3 Au at 2.69–3.00 Å, 1 Te at 2.91 Å
   Te (0.871, 0.640, 0.512): 3 Au at 2.69–3.02 Å, 1 Te at 2.90 Å
   Te (0.750, 0.978, 0.023): 1 Au at 2.67 Å, 2 Te at 2.91 Å
   Te (0.750, 0.371, 0.097): 5 Au at 2.68–3.37 Å
   Te (0.493, 0.696, 0.911): 3 Au at 2.68–3.21 Å, 1 Te at 2.90 Å
   Au (0.874, 0.333, 0.490): 6 Te at 2.69–3.37 Å
   Au (0.250, 0.327, 0.999): 6 Te at 2.67–3.02 Å
   Au (0.000, 0.000, 0.971): 6 Te at 2.68–3.00 Å
c) P2/c, 79.1 Å³ per formula unit, energy above the lowest 0.0 kcal/mol; a = 8.774 Å, b = 4.353 Å, c = 10.116 Å, β = 125.1 °
   Te (0.689, 0.426, 0.237): 3 Au at 2.68–3.19 Å, 1 Te at 2.90 Å
   Te (0.812, 0.978, 0.009): 3 Au at 2.69–3.01 Å, 1 Te at 2.90 Å
   Au (0.000, 0.492, 0.250): 6 Te at 2.68–3.01 Å
   Au (0.500, 0.000, 0.500): 6 Te at 2.69–3.19 Å

* * *

## Polymorphs of AuTl3 (±0.6 kcal/mol)

1) Pm-3m, 96.2 Å³ per formula unit, relative energy 0.0 kcal/mol
   Tl: 8 Tl at 3.24 Å, 4 Au at 3.24 Å
   Au: 12 Tl at 3.24 Å
2) Pm-3n, 97.5 Å³ per formula unit, relative energy 3.5 kcal/mol
   Tl: 10 Tl at 2.90–3.55 Å, 4 Au at 3.24 Å
   Au: 12 Tl at 3.24 Å

* * *

## Polymorphs of AuZn3 (±3 kJ/mol)

a) P6_3/mmc, 59.3 Å³ per formula unit, energy above the lowest 7.8 kJ/mol; a = 5.546 Å, c = 4.450 Å
   Zn (0.333, 0.167, 0.750): 8 Zn at 2.74–2.78 Å, 4 Au at 2.74–2.77 Å
   Au (0.667, 0.333, 0.250): 12 Zn at 2.74–2.77 Å

b) Pm-3n, 60.4 Å³ per formula unit, energy above the lowest 0.0 kJ/mol; a = 7.845 Å
   Zn (0.500, 0.201, 0.336): 7 Zn at 2.57–2.88 Å, 4 Au at 2.66–2.83 Å
   Au (0.500, 0.250, 0.000): 12 Zn at 2.66–2.83 Å
   Au (0.500, 0.500, 0.500): 12 Zn at 2.68 Å

* * *

## Polymorphs of B2CN (±0.6 kcal/mol)

A) Pmma, 24.9 Å³ per formula unit, relative energy 0.0 kcal/mol; a = 2.496 Å, b = 2.533 Å, c = 7.893 Å
   B (0.750, 0.000, 0.189): 2 N at 1.55 Å, 2 C at 1.66 Å
   B (0.750, 0.500, 0.586): 2 N at 1.53 Å, 2 B at 1.84 Å
   C (0.750, 0.500, 0.052): 2 C at 1.49 Å, 2 B at 1.66 Å
   N (0.750, 0.000, 0.695): 4 B at 1.53–1.55 Å
B) P3m1, 25.1 Å³ per formula unit, relative energy 12.2 kcal/mol; a = 2.557 Å, c = 4.426 Å
   B (0.667, 0.333, 0.172): 1 N at 1.51 Å, 3 C at 1.65 Å
   B (0.000, 0.000, 0.640): 3 N at 1.58 Å, 1 C at 1.61 Å
   C (0.000, 0.000, 0.003): 4 B at 1.61–1.65 Å
   N (0.667, 0.333, 0.514): 4 B at 1.51–1.58 Å
C) R3m, 25.1 Å³ per formula unit, relative energy 11.5 kcal/mol; a = 2.565 Å, c = 13.205 Å
   B (0.000, 0.000, 0.777): 3 N at 1.58 Å, 1 C at 1.60 Å
   B (0.333, 0.667, 0.933): 1 N at 1.51 Å, 3 C at 1.65 Å
   C (0.667, 0.333, 0.989): 4 B at 1.60–1.65 Å
   N (0.333, 0.667, 0.819): 4 B at 1.51–1.58 Å

* * *

## Polymorphs of B2O3 (±3 kJ/mol)

1) P1, 57.9 Å³ per formula unit, relative energy 55.4 kJ/mol; a = 10.321 Å, b = 10.583 Å, c = 10.645 Å, α = 90.3 °, β = 92.4 °, γ = 94.7 °
   B: 2 to 4 O at 1.22–1.70 Å
   O: 1 to 3 B at 1.22–1.70 Å
2) P3_121, 44.6 Å³ per formula unit, relative energy 5.1 kJ/mol; a = 4.319 Å, c = 8.286 Å
   B: 3 O at 1.36 Å
   O: 2 B at 1.36 Å
3) Cmc2_1, 36.7 Å³ per formula unit, relative energy 0.0 kJ/mol; a = 7.773 Å, b = 4.589 Å, c = 4.112 Å
   B: 4 O at 1.38–1.51 Å
   O: 2 to 3 B at 1.38–1.51 Å
4) P1, 60.0 Å³ per formula unit, relative energy 67.5 kJ/mol; a = 10.453 Å, b = 10.560 Å, c = 11.034 Å, α = 90.4 °, β = 95.9 °, γ = 97.5 °
   B: 2 to 4 O at 1.21–1.70 Å
   O: 1 to 3 B at 1.21–1.70 Å
5) P1, 57.6 Å³ per formula unit, relative energy 52.0 kJ/mol; a = 9.795 Å, b = 10.726 Å, c = 11.271 Å, α = 96.4 °, β = 101.6 °, γ = 91.2 °
   B: 3 to 4 O at 1.32–1.51 Å
   O: 2 to 3 B at 1.32–1.51 Å
6) P1, 63.9 Å³ per formula unit, relative energy 59.5 kJ/mol; a = 8.871 Å, b = 11.708 Å, c = 12.619 Å, α = 86.0 °, β = 78.3 °, γ = 85.1 °
   B: 2 to 3 O at 1.22–1.39 Å
   O: 1 to 2 B at 1.22–1.39 Å

* * *

## Polymorphs of B3H5 (±7 meV/atom)

a) P2_1/c, 66.0 Å³ per formula unit, energy above the lowest 0 meV/atom; a = 10.859 Å, b = 6.809 Å, c = 12.854 Å, β = 123.5 °
   B: 1 to 4 H at 1.18–1.40 Å, 2 to 5 B at 1.74–1.92 Å
   H: 1 to 2 B at 1.18–1.40 Å
b) Cmc2_1, 70.5 Å³ per formula unit, energy above the lowest 27 meV/atom; a = 7.467 Å, b = 9.087 Å, c = 8.312 Å
   B: 1 to 3 H at 1.18–1.36 Å, 3 to 5 B at 1.63–1.81 Å
   H: 1 to 2 B at 1.18–1.36 Å